# Median bond lengths in relaxed crystals (computed, from a machine-learned potential)

bond: Mo–Cl
neighbours: 6
average length, median (Å): 2.39
average length, middle 80% (Å): 2.28–2.45
crystals: 36
example: Cs2MoCl6